Crystal structures (computed, ±5 kJ/mol per atom)

MgCd2Cu4O6
Space group P1 (No. 1), 13 atoms in the conventional cell
Cell: a = 3.327 Å, b = 5.349 Å, c = 9.158 Å, α = 81.04 °, β = 88.69 °, γ = 87.00 °
Mg ×1 at 0.0076 0.9983 0.4782; neighbours 5 O at 1.99–2.57 Å
Cd ×1 at 0.7073 0.8245 0.7788; neighbours 4 O at 2.18–2.34 Å
Cd ×1 at 0.4616 0.0578 0.1858; neighbours 6 O at 2.20–2.54 Å
Cu ×1 at 0.7192 0.5179 0.3508; neighbours 2 O at 1.84–1.89 Å
Cu ×1 at 0.1140 0.6414 0.0344; neighbours 2 O at 1.81–1.83 Å
Cu ×1 at 0.9852 0.2465 0.8976; neighbours 3 O at 1.86–1.94 Å
Cu ×1 at 0.3393 0.4147 0.5895; neighbours 4 O at 1.88–2.21 Å
O ×1 at 0.9545 0.8242 0.3033; neighbours 1 Cu at 1.84 Å, 1 Mg at 1.99 Å, 2 Cd at 2.20–2.30 Å
O ×1 at 0.3263 0.9438 0.9571; neighbours 2 Cu at 1.83–1.94 Å, 2 Cd at 2.20–2.33 Å
O ×1 at 0.2249 0.7388 0.6398; neighbours 1 Cu at 1.88 Å, 1 Mg at 1.99 Å, 2 Cd at 2.18 Å
O ×1 at 0.8939 0.2400 0.6988; neighbours 3 Cu at 1.86–2.21 Å, 1 Cd at 2.34 Å, 1 Mg at 2.57 Å
O ×1 at 0.4879 0.2123 0.4342; neighbours 2 Cu at 1.89–1.96 Å, 2 Mg at 2.01–2.04 Å, 1 Cd at 2.54 Å
O ×1 at 0.9479 0.3232 0.0893; neighbours 2 Cu at 1.81–1.86 Å, 2 Cd at 2.27 Å
Volume 160.8 Å³ per formula unit, formation energy -1368 kJ/mol

CoH
Space group Fm-3m (No. 225), 8 atoms in the conventional cell
Cell: a = 3.694 Å
Co ×4 at 0.5000 0.0000 0.0000; neighbours 6 H at 1.85 Å
H ×4 at 0.5000 0.0000 0.5000; neighbours 6 Co at 1.85 Å
Volume 12.6 Å³ per formula unit, formation energy 14 kJ/mol
Same arrangement of atoms: ScN, CsH, YN, SeS

Li2Mn2P2O9
Space group Pnma (No. 62), 60 atoms in the conventional cell
Cell: a = 8.326 Å, b = 5.471 Å, c = 15.319 Å
Li ×4 at 0.0846 0.2500 0.7789; neighbours 3 O at 1.92–2.09 Å
Li ×4 at 0.1641 0.2500 0.1417; neighbours 3 O at 1.79–2.13 Å
Mn ×4 at 0.0000 0.0000 0.5000; neighbours 6 O at 1.85–2.18 Å, 2 Mn at 2.74 Å
Mn ×4 at 0.2008 0.2500 0.9479; neighbours 6 O at 1.83–2.20 Å
P ×4 at 0.1628 0.7500 0.0780; neighbours 4 O at 1.49–1.57 Å
P ×4 at 0.2142 0.2500 0.3435; neighbours 4 O at 1.48–1.62 Å
O ×4 at 0.9888 0.2500 0.9795; neighbours 1 P at 1.54 Å, 1 Mn at 1.83 Å
O ×4 at 0.0764 0.2500 0.4178; neighbours 1 P at 1.62 Å, 2 Mn at 1.97 Å
O ×4 at 0.0765 0.7500 0.4307; neighbours 3 Mn at 1.85–1.87 Å
O ×4 at 0.1331 0.2500 0.2574; neighbours 1 P at 1.48 Å, 1 Li at 1.79 Å
O ×4 at 0.1293 0.7500 0.1737; neighbours 1 P at 1.49 Å, 1 Li at 1.92 Å
O ×8 at 0.1832 0.9807 0.8595; neighbours 1 P at 1.54 Å, 1 Mn at 2.01 Å, 1 Li at 2.09 Å
O ×8 at 0.2427 0.4875 0.5525; neighbours 1 P at 1.57 Å, 1 Li at 2.13 Å, 2 Mn at 2.18–2.20 Å
Volume 174.5 Å³ per formula unit, formation energy -3417 kJ/mol

MgTe
Space group P6_3/mmc (No. 194), 4 atoms in the conventional cell
Cell: a = 4.165 Å, c = 6.808 Å
Mg ×2 at 0.0000 0.0000 0.5000; neighbours 6 Te at 2.95 Å, 2 Mg at 3.40 Å
Te ×2 at 0.3333 0.6667 0.2500; neighbours 6 Mg at 2.95 Å
Volume 51.1 Å³ per formula unit, formation energy -202 kJ/mol
Same arrangement of atoms: AlAs